# Median bond lengths in relaxed crystals (computed)

bond     neighbours  average length, median (Å)  average length, middle 80% (Å)  crystals  example
K(I)–Cl  6           2.96                        2.89–3.11                       37        Rb2KLuCl6
K(I)–Cl  8           3.23                        3.20–3.30                       11        K2ZnCl4
K(I)–Cl  12          3.71                        3.52–3.95                       34        K3Mg2Cl7

# Isostructural K2NaXCl6, X = La, Ce, Nd, Sm, Tb and Tm, Fm-3m (No. 225) (±0.7 kcal/mol per atom)

K2NaLaCl6: a 10.789 Å; X–Cl distance 2.74 Å; formation energy from the elements -541 kcal/mol. K2NaCeCl6: a 10.727 Å; X–Cl distance 2.71 Å; formation energy from the elements -542 kcal/mol. K2NaNdCl6: a 10.665 Å; X–Cl distance 2.68 Å; formation energy from the elements -541 kcal/mol. K2NaSmCl6: a 10.607 Å; X–Cl distance 2.65 Å; formation energy from the elements -543 kcal/mol. K2NaTbCl6: a 10.525 Å; X–Cl distance 2.61 Å; formation energy from the elements -546 kcal/mol. K2NaTmCl6: a 10.439 Å; X–Cl distance 2.57 Å; formation energy from the elements -550 kcal/mol.

# Mixtures of solids and their lowest-energy products at 0 K

KCl + Hf: no products of lower energy found
6 MnO + 2 CrO3 → Cr2O3 + 3 Mn2O3   −5.75 ± 0.3 eV
TlF + NdF3: no products of lower energy found